# Crystal structures (calculated, ±0.7 kcal/mol per atom)

### KB5O12
Space group P1 (No. 1), 36 atoms in the conventional cell
Cell: a = 6.920 Å, b = 7.155 Å, c = 9.767 Å, α = 90.58 °, β = 90.77 °, γ = 101.34 °
K ×1 at 0.4961 0.6232 0.4891
K ×1 at 0.0120 0.1364 0.0098
B ×1 at 0.1226 0.8444 0.5201
B ×1 at 0.6307 0.3419 0.9792
B ×1 at 0.1951 0.8271 0.7607
B ×1 at 0.1460 0.8030 0.2743
B ×1 at 0.6973 0.3247 0.7385
B ×1 at 0.6487 0.2949 0.2239
B ×1 at 0.8799 0.8564 0.6875
B ×1 at 0.1693 0.1095 0.3659
B ×1 at 0.3838 0.3541 0.8098
B ×1 at 0.6735 0.6033 0.1403
O ×1 at 0.2459 0.7947 0.6323
O ×1 at 0.1526 0.7312 0.3997
O ×1 at 0.7515 0.2939 0.8669
O ×1 at 0.6624 0.2264 0.0972
O ×1 at 0.9128 0.8040 0.5591
O ×1 at 0.1794 0.0495 0.4933
O ×1 at 0.4198 0.3026 0.9378
O ×1 at 0.6885 0.5462 0.0119
O ×1 at 0.1949 0.3762 0.7788
O ×1 at 0.6971 0.7949 0.1732
O ×1 at 0.6913 0.8764 0.7183
O ×1 at 0.1885 0.3020 0.3396
O ×1 at 0.0207 0.8843 0.7910
O ×1 at 0.1441 0.9921 0.2504
O ×1 at 0.5214 0.3798 0.7073
O ×1 at 0.6391 0.4821 0.2512
O ×1 at 0.3235 0.7991 0.8674
O ×1 at 0.1471 0.6753 0.1643
O ×1 at 0.8242 0.2978 0.6327
O ×1 at 0.6497 0.1670 0.3319
O ×1 at 0.7642 0.3779 0.5095
O ×1 at 0.5954 0.2513 0.4558
O ×1 at 0.2683 0.8821 0.9910
O ×1 at 0.0960 0.7609 0.0404
Volume 237.0 Å³ per formula unit, formation energy -743 kcal/mol

### K5B19O31
Space group C2/c (No. 15), 220 atoms in the conventional cell
Cell: a = 17.818 Å, b = 11.463 Å, c = 12.888 Å, β = 95.66 °
K ×8 at 0.3244 0.2682 0.3327
K ×8 at 0.6646 0.9601 0.1990
K ×4 at 0.0000 0.0000 0.0000
B ×8 at 0.4844 0.9487 0.1174
B ×8 at 0.8237 0.9392 0.8573
B ×8 at 0.0675 0.9785 0.7409
B ×8 at 0.2619 0.9743 0.0222
B ×8 at 0.4857 0.7933 0.9954
B ×8 at 0.5759 0.2538 0.3631
B ×8 at 0.3454 0.6706 0.1987
B ×8 at 0.3681 0.1647 0.5718
B ×4 at 0.5000 0.1082 0.2500
B ×8 at 0.8269 0.8789 0.0415
O ×8 at 0.5865 0.9196 0.3640
O ×8 at 0.1487 0.1330 0.0531
O ×8 at 0.4143 0.2366 0.5095
O ×8 at 0.3151 0.1010 0.4968
O ×8 at 0.8887 0.0122 0.8328
O ×8 at 0.4131 0.6115 0.1908
O ×8 at 0.5225 0.7245 0.9300
O ×8 at 0.3253 0.7643 0.1396
O ×8 at 0.7977 0.1344 0.2689
O ×8 at 0.4764 0.0380 0.3351
O ×8 at 0.7694 0.0453 0.5591
O ×8 at 0.7628 0.0170 0.8815
O ×8 at 0.3580 0.6813 0.6276
O ×8 at 0.4331 0.8199 0.7177
O ×8 at 0.4764 0.8825 0.4505
O ×4 at 0.5000 0.4657 0.2500
Volume 654.9 Å³ per formula unit, formation energy -3450 kcal/mol

### K5BS4O16
Space group P4_1 (No. 76), 104 atoms in the conventional cell
Cell: a = 9.865 Å, c = 15.879 Å
K ×4 at 0.5553 0.7418 0.0102
K ×4 at 0.1815 0.6365 0.8361
K ×4 at 0.8513 0.9205 0.7987
K ×4 at 0.4067 0.3205 0.8545
K ×4 at 0.0093 0.2551 0.8967
B ×4 at 0.4929 0.9818 0.8315
S ×4 at 0.5146 0.7185 0.7932
S ×4 at 0.2272 0.0107 0.8645
S ×4 at 0.6628 0.0971 0.9466
S ×4 at 0.8892 0.6014 0.9426
O ×4 at 0.5063 0.8393 0.8574
O ×4 at 0.4189 0.7477 0.7259
O ×4 at 0.4747 0.6009 0.8430
O ×4 at 0.6536 0.7108 0.7644
O ×4 at 0.3547 0.0171 0.8049
O ×4 at 0.1152 0.0326 0.8069
O ×4 at 0.2254 0.8790 0.9042
O ×4 at 0.2419 0.1205 0.9249
O ×4 at 0.5224 0.0708 0.9031
O ×4 at 0.7497 0.1617 0.8849
O ×4 at 0.6250 0.1869 0.0156
O ×4 at 0.7132 0.9668 0.9743
O ×4 at 0.7592 0.5660 0.9791
O ×4 at 0.0005 0.5870 0.0118
O ×4 at 0.9033 0.7417 0.9182
O ×4 at 0.9287 0.5092 0.8754
Volume 386.3 Å³ per formula unit, formation energy -1232 kcal/mol


# Crystal structures (±3 kJ/mol per atom)

KBS2O8
Space group P4/ncc (No. 130), 48 atoms in the conventional cell
Cell: a = 8.890 Å, c = 7.371 Å
K ×4; neighbours 12 O at 2.75–3.29 Å
B ×4; neighbours 4 O at 1.46 Å
S ×8; neighbours 4 O at 1.42–1.54 Å
O ×16; neighbours 1 S at 1.42 Å, 2 K at 2.75–2.85 Å
O ×16; neighbours 1 B at 1.46 Å, 1 S at 1.54 Å, 1 K at 3.29 Å
Volume 145.6 Å³ per formula unit, formation energy -2229 kJ/mol

KB2SbO6
Space group Cc (No. 9), 40 atoms in the conventional cell
Cell: a = 11.367 Å, b = 7.001 Å, c = 7.291 Å, β = 124.15 °
K ×4; neighbours 11 O at 2.67–3.38 Å
B ×4; neighbours 3 O at 1.35–1.40 Å
B ×4; neighbours 3 O at 1.35–1.38 Å
Sb ×4; neighbours 6 O at 1.94–1.99 Å
O ×4; neighbours 2 Sb at 1.94 Å, 1 K at 2.85 Å
O ×4; neighbours 1 B at 1.35 Å, 1 Sb at 1.96 Å, 2 K at 2.79–3.02 Å
O ×4; neighbours 1 B at 1.37 Å, 1 Sb at 1.97 Å, 2 K at 2.67–3.00 Å
O ×4; neighbours 1 B at 1.35 Å, 1 Sb at 1.99 Å, 2 K at 2.91–3.02 Å
O ×4; neighbours 2 B at 1.38 Å, 2 K at 2.94–2.95 Å
O ×4; neighbours 1 B at 1.36 Å, 1 Sb at 1.96 Å, 2 K at 2.86–3.38 Å
Volume 120.0 Å³ per formula unit, formation energy -2234 kJ/mol

K2B2Se3O10
Space group Pnma (No. 62), 68 atoms in the conventional cell
Cell: a = 14.177 Å, b = 15.606 Å, c = 4.669 Å
K ×8; neighbours 9 O at 2.64–3.33 Å
B ×8; neighbours 4 O at 1.42–1.49 Å
Se ×8; neighbours 3 O at 1.64–1.74 Å
Se ×4; neighbours 3 O at 1.63–1.74 Å
O ×8; neighbours 1 Se at 1.64 Å, 3 K at 2.68–3.01 Å
O ×8; neighbours 1 B at 1.49 Å, 1 Se at 1.73 Å, 2 K at 2.74–3.25 Å
O ×8; neighbours 1 B at 1.49 Å, 1 Se at 1.74 Å, 1 K at 2.64 Å
O ×8; neighbours 1 B at 1.49 Å, 1 Se at 1.74 Å, 2 K at 2.73–3.33 Å
O ×4; neighbours 1 Se at 1.63 Å, 2 K at 3.32 Å
O ×4; neighbours 2 B at 1.42 Å
Volume 258.2 Å³ per formula unit, formation energy -2853 kJ/mol

KBSi2O6
Space group P2_12_12_1 (No. 19), 40 atoms in the conventional cell
Cell: a = 4.675 Å, b = 9.899 Å, c = 10.391 Å
K ×4; neighbours 11 O at 2.66–3.53 Å
Si ×4; neighbours 4 O at 1.61–1.64 Å
Si ×4; neighbours 4 O at 1.59–1.63 Å
B ×4; neighbours 4 O at 1.46 Å
O ×4; neighbours 1 B at 1.47 Å, 1 Si at 1.61 Å, 2 K at 2.83–2.94 Å
O ×4; neighbours 1 B at 1.47 Å, 1 Si at 1.62 Å, 2 K at 2.66–2.93 Å
O ×4; neighbours 1 B at 1.46 Å, 1 Si at 1.61 Å, 2 K at 2.90–3.22 Å
O ×4; neighbours 1 B at 1.47 Å, 1 Si at 1.59 Å, 2 K at 2.99–3.03 Å
O ×4; neighbours 2 Si at 1.62 Å, 1 K at 2.92 Å
O ×4; neighbours 2 Si at 1.62–1.64 Å, 2 K at 2.82–3.53 Å
Volume 120.2 Å³ per formula unit, formation energy -2891 kJ/mol

K2BSi5O12
Space group Pmn2_1 (No. 31), 40 atoms in the conventional cell
Cell: a = 13.085 Å, b = 4.667 Å, c = 9.178 Å
K ×2; neighbours 7 O at 2.58–3.26 Å
K ×2; neighbours 7 O at 2.77–3.31 Å
Si ×4; neighbours 4 O at 1.62 Å
Si ×4; neighbours 4 O at 1.60–1.63 Å
Si ×2; neighbours 4 O at 1.59–1.63 Å
B ×2; neighbours 4 O at 1.46 Å
O ×4; neighbours 2 Si at 1.62 Å, 2 K at 2.83–3.31 Å
O ×2; neighbours 1 B at 1.46 Å, 1 Si at 1.59 Å, 1 K at 2.58 Å
O ×2; neighbours 1 B at 1.48 Å, 1 Si at 1.61 Å, 1 K at 2.77 Å
O ×4; neighbours 2 Si at 1.62 Å, 1 K at 2.81 Å
O ×4; neighbours 2 Si at 1.62 Å
O ×4; neighbours 2 Si at 1.62 Å, 1 K at 2.87 Å
O ×4; neighbours 1 B at 1.47 Å, 1 Si at 1.60 Å, 2 K at 2.73–3.26 Å
Volume 280.3 Å³ per formula unit, formation energy -5550 kJ/mol

KBSi5O13
Space group Pmn2_1 (No. 31), 40 atoms in the conventional cell
Cell: a = 13.338 Å, b = 4.678 Å, c = 8.624 Å
K ×2; neighbours 9 O at 2.68–3.22 Å
Si ×2; neighbours 4 O at 1.60–1.63 Å
Si ×4; neighbours 4 O at 1.60–1.62 Å
Si ×4; neighbours 4 O at 1.60–1.63 Å
B ×2; neighbours 4 O at 1.45–1.48 Å
O ×4; neighbours 2 Si at 1.61 Å
O ×4; neighbours 2 Si at 1.60–1.63 Å
O ×2; neighbours 1 B at 1.47 Å, 1 Si at 1.61 Å, 1 K at 2.68 Å
O ×4; neighbours 2 Si at 1.62 Å, 1 K at 2.94 Å
O ×4; neighbours 1 B at 1.48 Å, 1 Si at 1.60 Å, 2 K at 2.79–3.22 Å
O ×4; neighbours 2 Si at 1.60 Å
O ×2; neighbours 1 B at 1.45 Å, 1 Si at 1.60 Å
O ×2; neighbours 2 K at 2.90–2.93 Å
Volume 269.0 Å³ per formula unit, formation energy -5390 kJ/mol